# Ga sulfides (computed, machine-learned potential, ±0.03 eV per atom of the compound)

compound	S per Ga	formation energy per Ga (eV)	formation energy per S (eV)
GaS	1.00	-1.62	-1.62
Ga2S3	1.50	-2.17	-1.45

2 GaS + S -> Ga2S3: -1.10 ± 0.17 eV, or -1.10 per S

---

# Ga tellurides

| compound | Te per Ga | formation energy per Ga (eV) | formation energy per Te (eV) |
| --- | --- | --- | --- |
| Ga2Te3 | 1.50 | -1.02 | -0.68 |
| Ga2Te5 | 2.50 | -1.06 | -0.42 |

Ga2Te3 + 2 Te → Ga2Te5: -0.08 ± 0.3 eV, or -0.04 per Te

---

# Ga chlorides (±3 kJ/mol per atom of the compound)

| compound | Cl per Ga | formation energy per Ga (kJ/mol) | formation energy per Cl (kJ/mol) |
| --- | --- | --- | --- |
| GaCl2 | 2.00 | -361 | -180 |
| Ga3Cl7 | 2.33 | -416 | -178 |
| GaCl3 | 3.00 | -522 | -174 |

---

# Gd tellurides (±0.7 kcal/mol per atom of the compound)

- GdTe: Te per Gd 1.00, formation energy per Gd -72 kcal/mol, formation energy per Te -72 kcal/mol
- Gd2Te3: Te per Gd 1.50, formation energy per Gd -94 kcal/mol, formation energy per Te -63 kcal/mol
- GdTe2: Te per Gd 2.00, formation energy per Gd -97 kcal/mol, formation energy per Te -48 kcal/mol

2 GdTe + Te -> Gd2Te3: -44 ± 4 kcal/mol, or -44 per Te
Gd2Te3 + Te → 2 GdTe2: -5 ± 5 kcal/mol, or -5 per Te